Crystal structure (computed, from a machine-learned potential, ±0.03 eV/atom)

### Sr2CuTeO6
Space group I4/m (No. 87), 20 atoms in the conventional cell
Cell: a = 5.396 Å, c = 8.478 Å
Sr ×4; neighbours 12 O at 2.61–3.12 Å
Cu ×2; neighbours 6 O at 1.97–2.34 Å
Te ×2; neighbours 6 O at 1.90 Å
O ×8; neighbours 1 Te at 1.92 Å, 1 Cu at 1.97 Å, 4 Sr at 2.61–3.12 Å
O ×4; neighbours 1 Te at 1.90 Å, 1 Cu at 2.34 Å, 4 Sr at 2.71 Å
Volume 123.4 Å³ per formula unit, formation energy -2.131 eV/atom
Same arrangement of atoms: Sr2MnNbO6, Sr2FeHfO6, Sr2CuOsO6